Relaxed crystal structure (computed, ±0.05 eV/atom)

Hf6Co16Ge7
Space group Fm-3m (No. 225), 116 atoms in the conventional cell
Cell: a = 11.490 Å
Hf ×24 at 0.2963 0.5000 0.5000; neighbours 8 Co at 2.80 Å, 5 Ge at 2.92–3.40 Å, 4 Hf at 3.31 Å
Co ×32 at 0.8800 0.8800 0.1200; neighbours 4 Ge at 2.39–2.52 Å, 6 Co at 2.54–2.76 Å, 3 Hf at 2.81 Å
Co ×32 at 0.3289 0.6711 0.3289; neighbours 3 Ge at 2.35 Å, 6 Co at 2.54–2.56 Å, 3 Hf at 2.80 Å
Ge ×24 at 0.7500 0.5000 0.2500; neighbours 8 Co at 2.35–2.52 Å, 4 Hf at 2.92 Å
Ge ×4 at 0.0000 0.5000 0.5000; neighbours 8 Co at 2.39 Å, 6 Hf at 3.40 Å
Volume 379.2 Å³ per formula unit, formation energy −0.522 eV/atom
Same arrangement of atoms: Nb6Co16Si7, Ta6Ni16Ge7, Sc6Ru7Al16, Sc6Ir7Al16

* * *

Relaxed crystal structures (±5 kJ/mol per atom)

### CsB12O12
Space group P1 (No. 1), 25 atoms in the conventional cell
Cell: a = 6.099 Å, b = 7.194 Å, c = 8.845 Å, α = 68.30 °, β = 70.06 °, γ = 68.44 °
Cs ×1 at 0.5575 0.1115 0.2449; neighbours 11 O at 2.95–3.98 Å
B ×1 at 0.4324 0.8477 0.0583; neighbours 2 O at 1.35 Å, 1 B at 1.67 Å
B ×1 at 0.2944 0.5749 0.8359; neighbours 3 O at 1.44–1.49 Å, 1 B at 1.76 Å
B ×1 at 0.2882 0.2065 0.7050; neighbours 1 O at 1.21 Å, 1 B at 1.69 Å
B ×1 at 0.8584 0.2064 0.4778; neighbours 2 O at 1.36–1.40 Å, 1 B at 1.75 Å
B ×1 at 0.8400 0.5178 0.2424; neighbours 2 O at 1.37–1.39 Å, 1 B at 1.75 Å
B ×1 at 0.6465 0.5484 0.5286; neighbours 2 O at 1.43 Å, 2 B at 1.81–1.86 Å
B ×1 at 0.8762 0.6784 0.0368; neighbours 2 O at 1.33–1.41 Å, 1 B at 1.75 Å
B ×1 at 0.6508 0.6829 0.6637; neighbours 2 O at 1.36 Å, 1 B at 1.81 Å
B ×1 at 0.9447 0.9341 0.5479; neighbours 2 O at 1.35–1.40 Å, 1 B at 1.75 Å
B ×1 at 0.2942 0.2088 0.8943; neighbours 2 O at 1.32–1.39 Å, 1 B at 1.69 Å
B ×1 at 0.3225 0.6523 0.1982; neighbours 1 O at 1.21 Å, 1 B at 1.67 Å
B ×1 at 0.3177 0.6532 0.6186; neighbours 1 O at 1.34 Å, 2 B at 1.76–1.86 Å
O ×1 at 0.2597 0.0279 0.0184; neighbours 2 B at 1.35–1.39 Å, 2 Cs at 3.44–3.98 Å
O ×1 at 0.0736 0.7027 0.9157; neighbours 2 B at 1.33–1.44 Å
O ×1 at 0.2896 0.1740 0.5799; neighbours 1 B at 1.21 Å, 1 Cs at 2.97 Å
O ×1 at 0.7328 0.3257 0.5850; neighbours 2 B at 1.36–1.44 Å
O ×1 at 0.9080 0.3020 0.3044; neighbours 2 B at 1.39 Å, 2 Cs at 3.19–3.60 Å
O ×1 at 0.7072 0.6359 0.3512; neighbours 2 B at 1.37–1.43 Å, 1 Cs at 3.06 Å
O ×1 at 0.6684 0.8434 0.0024; neighbours 2 B at 1.35–1.41 Å, 1 Cs at 3.14 Å
O ×1 at 0.5043 0.6463 0.8202; neighbours 2 B at 1.36–1.49 Å
O ×1 at 0.7823 0.8220 0.6141; neighbours 2 B at 1.35–1.36 Å, 1 Cs at 3.58 Å
O ×1 at 0.3243 0.3562 0.9337; neighbours 2 B at 1.32–1.47 Å, 1 Cs at 3.15 Å
O ×1 at 0.2352 0.5155 0.2987; neighbours 1 B at 1.21 Å, 1 Cs at 2.95 Å
O ×1 at 0.1910 0.8253 0.5238; neighbours 2 B at 1.34–1.40 Å, 1 Cs at 3.34 Å
Volume 325.7 Å³ per formula unit, formation energy -4366 kJ/mol

### DyN3O15
Space group P-1 (No. 2), 38 atoms in the conventional cell
Cell: a = 6.923 Å, b = 7.250 Å, c = 12.169 Å, α = 86.87 °, β = 85.85 °, γ = 74.53 °
Dy ×2 at 0.4410 0.3943 0.6569; neighbours 8 O at 2.29–2.76 Å
N ×2 at 0.3683 0.2302 0.4580; neighbours 3 O at 1.19–1.31 Å
N ×2 at 0.9170 0.3899 0.2543; neighbours 3 O at 1.19–1.30 Å
N ×2 at 0.7039 0.2613 0.8183; neighbours 3 O at 1.19–1.30 Å
O ×2 at 0.1981 0.8182 0.4359; neighbours 1 O at 1.21 Å, 1 Dy at 2.76 Å
O ×2 at 0.1528 0.6427 0.6464; neighbours 1 N at 1.30 Å, 1 Dy at 2.31 Å
O ×2 at 0.2386 0.0040 0.7861; neighbours 1 O at 1.21 Å
O ×2 at 0.6923 0.4212 0.7623; neighbours 1 N at 1.30 Å, 1 Dy at 2.29 Å
O ×2 at 0.3376 0.1618 0.5536; neighbours 1 N at 1.26 Å, 1 Dy at 2.44 Å
O ×2 at 0.5856 0.1664 0.7877; neighbours 1 N at 1.29 Å, 1 Dy at 2.31 Å
O ×2 at 0.0604 0.2844 0.2112; neighbours 1 N at 1.19 Å
O ×2 at 0.6298 0.6528 0.9880; neighbours 1 O at 1.21 Å
O ×2 at 0.1864 0.4556 0.7923; neighbours 1 N at 1.28 Å, 1 Dy at 2.29 Å
O ×2 at 0.4274 0.3870 0.4597; neighbours 1 N at 1.31 Å, 2 Dy at 2.39–2.41 Å
O ×2 at 0.3486 0.1630 0.3739; neighbours 1 N at 1.19 Å
O ×2 at 0.9401 0.0843 0.6135; neighbours 1 O at 1.21 Å
O ×2 at 0.8148 0.2080 0.8906; neighbours 1 N at 1.19 Å
O ×2 at 0.3239 0.8525 0.8282; neighbours 1 O at 1.21 Å
O ×2 at 0.3195 0.2011 0.0071; neighbours 1 O at 1.21 Å
Volume 293.3 Å³ per formula unit, formation energy -1159 kJ/mol

### Er2NiSn6
Space group Cmmm (No. 65), 18 atoms in the conventional cell
Cell: a = 4.285 Å, b = 22.256 Å, c = 4.355 Å
Er ×4 at 0.0000 0.8230 0.0000; neighbours 10 Sn at 3.12–3.41 Å, 6 Er at 3.89–4.36 Å
Ni ×2 at 0.5000 0.0000 0.5000; neighbours 8 Sn at 2.66 Å
Sn ×4 at 0.0000 0.5695 0.0000; neighbours 2 Ni at 2.67 Å, 5 Sn at 3.05–3.09 Å, 2 Er at 3.21 Å
Sn ×4 at 0.0000 0.9294 0.5000; neighbours 2 Ni at 2.66 Å, 5 Sn at 3.05–3.14 Å, 2 Er at 3.22 Å
Sn ×4 at 0.5000 0.7947 0.5000; neighbours 2 Sn at 2.92 Å, 6 Er at 3.12–3.41 Å
Volume 207.7 Å³ per formula unit, formation energy -484 kJ/mol